## Cu2IO8 polymorphs (calculated, from a machine-learned potential, ±7 kJ/mol)

a) P2_1, 154.3 Å³ per formula unit, relative energy 0.0 kJ/mol; a = 6.704 Å, b = 5.356 Å, c = 8.607 Å, β = 93.3 °
   Cu: 4 to 5 O at 1.88–2.22 Å
   I: 5 O at 1.77–1.92 Å
   O: 0 to 1 I at 1.77–1.92 Å, 0 to 2 Cu at 1.88–2.22 Å, 0 to 1 O at 1.21 Å

b) P1, 136.6 Å³ per formula unit, relative energy 65.8 kJ/mol; a = 4.948 Å, b = 6.190 Å, c = 9.528 Å, α = 108.8 °, β = 90.1 °, γ = 98.2 °
   Cu: 4 to 5 O at 1.76–2.35 Å
   I: 6 O at 1.84–2.01 Å
   O: 0 to 2 Cu at 1.76–2.35 Å, 0 to 1 I at 1.84–2.01 Å, 0 to 1 O at 1.20 Å

* * *

## Cu2La2O5 polymorphs (±1.4 kcal/mol)

a) Pbam, 110.6 Å³ per formula unit, energy above the lowest 0.0 kcal/mol; a = 5.507 Å, b = 10.400 Å, c = 3.864 Å
   La: 10 O at 2.44–2.96 Å
   Cu: 5 O at 1.91–2.27 Å
   O: 2 Cu at 1.91–2.27 Å, 4 La at 2.44–2.96 Å

b) P-1, 114.8 Å³ per formula unit, energy above the lowest 1.1 kcal/mol; a = 3.734 Å, b = 7.150 Å, c = 13.811 Å, α = 75.8 °, β = 82.8 °, γ = 74.9 °
   La: 9 O at 2.37–3.16 Å
   Cu: 4 to 6 O at 1.87–2.42 Å
   O: 2 to 5 La at 2.37–3.16 Å, 1 to 4 Cu at 1.87–2.42 Å

c) P4_2/m, 120.8 Å³ per formula unit, energy above the lowest 3.5 kcal/mol; a = 6.602 Å, c = 5.542 Å
   La: 8 O at 2.36–2.67 Å
   Cu: 4 O at 1.97 Å
   O: 0 to 2 Cu at 1.97 Å, 3 to 4 La at 2.36–2.67 Å

* * *

## Cu2La3NdO8 polymorphs (±9 kJ/mol)

a) P4mm, 194.9 Å³ per formula unit, relative energy 0.0 kJ/mol; a = 3.970 Å, c = 12.363 Å
   La: 8 O at 2.36–2.72 Å
   Nd: 8 O at 2.32–2.65 Å
   Cu: 4 O at 1.99 Å
   O: 0 to 2 Nd at 2.32–2.65 Å, 2 to 4 La at 2.36–2.72 Å, 0 to 2 Cu at 1.99 Å

b) Cm, 186.3 Å³ per formula unit, relative energy 42.1 kJ/mol; a = 12.934 Å, b = 5.290 Å, c = 5.447 Å, β = 90.2 °
   La: 9 O at 2.32–3.15 Å
   Nd: 9 O at 2.28–3.23 Å
   Cu: 5 to 6 O at 1.90–2.40 Å
   O: 0 to 2 Cu at 1.90–2.40 Å, 3 to 5 La at 2.32–3.15 Å, 0 to 2 Nd at 2.28–3.23 Å

* * *

## Cu2Nd2O5 polymorphs (±7 meV/atom)

1) C2/c, 109.2 Å³ per formula unit, energy above the lowest 0 meV/atom; a = 13.478 Å, b = 3.681 Å, c = 27.111 Å, β = 103.0 °
   Nd: 9 O at 2.28–3.09 Å
   Cu: 4 to 6 O at 1.84–2.41 Å
   O: 1 to 4 Cu at 1.84–2.41 Å, 2 to 5 Nd at 2.28–3.09 Å

2) Pbam, 105.7 Å³ per formula unit, energy above the lowest 3 meV/atom; a = 5.634 Å, b = 9.948 Å, c = 3.771 Å
   Nd: 10 O at 2.41–3.25 Å
   Cu: 5 O at 1.90–2.34 Å
   O: 2 Cu at 1.90–2.34 Å, 4 Nd at 2.41–3.25 Å